## Relaxed crystal structures (computed, ±0.04 eV per atom)

RbUF5
Space group P2_1/c (No. 14), 56 atoms in the conventional cell
Cell: a = 8.176 Å, b = 13.652 Å, c = 8.263 Å, β = 102.31 °
Rb ×4 at 0.2294 0.5179 0.7304; neighbours 10 F at 2.77–3.56 Å
Rb ×4 at 0.2816 0.5180 0.2039; neighbours 11 F at 2.77–3.52 Å
U ×4 at 0.4428 0.2468 0.9560; neighbours 9 F at 2.15–2.63 Å
U ×4 at 0.0131 0.2459 0.0871; neighbours 9 F at 2.16–2.73 Å
F ×4 at 0.1713 0.3167 0.8519; neighbours 3 U at 2.40–2.73 Å, 1 Rb at 3.00 Å
F ×4 at 0.4780 0.4019 0.0001; neighbours 1 U at 2.16 Å, 4 Rb at 3.01–3.11 Å
F ×4 at 0.7271 0.2664 0.0219; neighbours 2 U at 2.29 Å, 2 Rb at 3.48–3.56 Å
F ×4 at 0.5284 0.1016 0.9139; neighbours 1 U at 2.15 Å, 3 Rb at 2.77–3.40 Å
F ×4 at 0.5306 0.1941 0.2243; neighbours 2 U at 2.30–2.33 Å, 1 Rb at 2.85 Å
F ×4 at 0.2242 0.1488 0.0116; neighbours 2 U at 2.35 Å, 2 Rb at 2.90–3.52 Å
F ×4 at 0.2858 0.3104 0.1825; neighbours 3 U at 2.37–2.63 Å, 1 Rb at 2.84 Å
F ×4 at 0.9791 0.4023 0.0599; neighbours 1 U at 2.16 Å, 3 Rb at 2.89–2.96 Å
F ×4 at 0.9302 0.0968 0.1090; neighbours 1 U at 2.17 Å, 3 Rb at 2.77–3.03 Å
F ×4 at 0.9155 0.2067 0.8165; neighbours 2 U at 2.27–2.30 Å, 1 Rb at 2.83 Å
Volume 112.6 Å³ per formula unit, formation energy -26.49 eV per formula unit

RbVF3
Space group Pm-3m (No. 221), 5 atoms in the conventional cell
Cell: a = 4.158 Å
Rb ×1 at 0.0000 0.0000 0.0000; neighbours 12 F at 2.94 Å
V ×1 at 0.5000 0.5000 0.5000; neighbours 6 F at 2.08 Å
F ×3 at 0.0000 0.5000 0.5000; neighbours 2 V at 2.08 Å, 4 Rb at 2.94 Å
Volume 71.9 Å³ per formula unit, formation energy -15.23 eV per formula unit

Rb3YF6
Space group Fm-3m (No. 225), 40 atoms in the conventional cell
Cell: a = 9.505 Å
Rb ×8 at 0.2500 0.7500 0.2500; neighbours 12 F at 3.37 Å
Rb ×4 at 0.0000 0.0000 0.5000; neighbours 6 F at 2.60 Å
Y ×4 at 0.5000 0.0000 0.5000; neighbours 6 F at 2.15 Å
F ×24 at 0.7259 0.0000 0.5000; neighbours 1 Y at 2.15 Å, 5 Rb at 2.60–3.37 Å
Volume 214.7 Å³ per formula unit, formation energy -35.13 eV per formula unit

---

## Relaxed crystal structures (±3 kJ/mol per atom)

### Rb3YbF6
Space group Fm-3m (No. 225), 40 atoms in the conventional cell
Cell: a = 9.447 Å
Rb ×8 at 0.7500 0.2500 0.7500; neighbours 12 F at 3.35 Å
Rb ×4 at 0.5000 0.5000 0.5000; neighbours 6 F at 2.60 Å
Yb ×4 at 0.5000 0.5000 0.0000; neighbours 6 F at 2.12 Å
F ×24 at 0.2244 0.5000 0.5000; neighbours 1 Yb at 2.12 Å, 5 Rb at 2.60–3.35 Å
Volume 210.7 Å³ per formula unit, formation energy -3318 kJ/mol

### Rb5Zr4F21
Space group P2_1 (No. 4), 60 atoms in the conventional cell
Cell: a = 7.770 Å, b = 11.103 Å, c = 11.476 Å, β = 98.48 °
Rb ×2 at 0.8177 0.5231 0.1104; neighbours 9 F at 2.71–3.54 Å
Rb ×2 at 0.5259 0.4874 0.7423; neighbours 12 F at 2.78–3.34 Å
Rb ×2 at 0.6615 0.8226 0.8986; neighbours 10 F at 2.72–3.65 Å
Rb ×2 at 0.6907 0.6394 0.4542; neighbours 11 F at 2.75–3.27 Å
Rb ×2 at 0.7803 0.9773 0.6102; neighbours 10 F at 2.71–3.49 Å
Zr ×2 at 0.9639 0.8394 0.2748; neighbours 7 F at 1.97–2.18 Å
Zr ×2 at 0.3290 0.6964 0.0895; neighbours 6 F at 1.96–2.11 Å
Zr ×2 at 0.9970 0.6602 0.7684; neighbours 8 F at 1.99–2.22 Å
Zr ×2 at 0.2850 0.8017 0.5900; neighbours 7 F at 1.97–2.23 Å
F ×2 at 0.4364 0.9045 0.7086; neighbours 1 Zr at 2.02 Å, 4 Rb at 2.74–3.34 Å
F ×2 at 0.1176 0.9353 0.5898; neighbours 1 Zr at 1.97 Å, 3 Rb at 2.71–3.54 Å
F ×2 at 0.4549 0.8746 0.4944; neighbours 1 Zr at 2.01 Å, 4 Rb at 2.91–3.26 Å
F ×2 at 0.9796 0.8354 0.8026; neighbours 1 Zr at 1.99 Å, 3 Rb at 2.71–2.96 Å
F ×2 at 0.3882 0.6406 0.5600; neighbours 1 Zr at 2.01 Å, 3 Rb at 2.78–2.84 Å
F ×2 at 0.9322 0.6638 0.2999; neighbours 1 Zr at 1.99 Å, 3 Rb at 2.72–3.11 Å
F ×2 at 0.0435 0.6951 0.5945; neighbours 2 Zr at 2.12–2.23 Å, 1 Rb at 3.03 Å
F ×2 at 0.8269 0.7915 0.1224; neighbours 1 Zr at 1.98 Å, 2 Rb at 2.72–2.98 Å
F ×2 at 0.8439 0.5943 0.8796; neighbours 1 Zr at 2.01 Å, 3 Rb at 2.80–2.97 Å
F ×2 at 0.7955 0.8688 0.3837; neighbours 1 Zr at 1.97 Å, 3 Rb at 2.83–3.00 Å
F ×2 at 0.1109 0.9969 0.3258; neighbours 2 Zr at 2.12–2.21 Å, 2 Rb at 3.04–3.18 Å
F ×2 at 0.5098 0.1106 0.9971; neighbours 1 Zr at 1.96 Å, 4 Rb at 2.83–3.65 Å
F ×2 at 0.5005 0.2091 0.7664; neighbours 1 Zr at 1.97 Å, 2 Rb at 2.85–3.11 Å
F ×2 at 0.8435 0.0039 0.1988; neighbours 2 Zr at 2.13–2.18 Å, 1 Rb at 3.05 Å
F ×2 at 0.6020 0.3557 0.9685; neighbours 1 Zr at 1.99 Å, 3 Rb at 2.75–2.96 Å
F ×2 at 0.7341 0.2215 0.2434; neighbours 2 Zr at 2.13–2.22 Å, 2 Rb at 3.31–3.45 Å
F ×2 at 0.7831 0.0545 0.8482; neighbours 1 Zr at 1.98 Å, 3 Rb at 2.83–3.09 Å
F ×2 at 0.8291 0.3086 0.8223; neighbours 2 Zr at 2.11 Å, 1 Rb at 3.11 Å
F ×2 at 0.8402 0.2878 0.5869; neighbours 2 Zr at 2.11 Å, 1 Rb at 3.49 Å
F ×2 at 0.2453 0.2069 0.3130; neighbours 1 Zr at 2.04 Å, 4 Rb at 2.75–3.14 Å
F ×2 at 0.8640 0.1862 0.0510; neighbours 2 Zr at 2.04–2.21 Å
Volume 489.6 Å³ per formula unit, formation energy -10823 kJ/mol

### Re3F
Space group Fm-3m (No. 225), 16 atoms in the conventional cell
Cell: a = 6.042 Å
Re ×8 at 0.7500 0.2500 0.2500; neighbours 10 Re at 2.62–3.02 Å
Re ×4 at 0.0000 0.0000 0.5000; neighbours 8 Re at 2.62 Å
F ×4 at 0.5000 0.0000 0.5000
Volume 55.1 Å³ per formula unit, formation energy 191 kJ/mol